Relaxed crystal structure (computed, machine-learned potential, ±3 kJ/mol per atom)

Li2MnSi4O10
Space group P-1 (No. 2), 34 atoms in the conventional cell
Cell: a = 6.693 Å, b = 7.545 Å, c = 9.412 Å, α = 105.73 °, β = 97.58 °, γ = 115.65 °
Li ×2 at 0.7205 0.8160 0.0496
Li ×2 at 0.2990 0.7644 0.5511
Mn ×2 at 0.2046 0.1143 0.4285
Si ×2 at 0.9697 0.2316 0.1750
Si ×2 at 0.9188 0.6137 0.2786
Si ×2 at 0.4469 0.5852 0.2286
Si ×2 at 0.2976 0.8577 0.1485
O ×2 at 0.7631 0.1077 0.0123
O ×2 at 0.0559 0.6787 0.1569
O ×2 at 0.9292 0.4067 0.2957
O ×2 at 0.6532 0.5376 0.1965
O ×2 at 0.2141 0.3541 0.1360
O ×2 at 0.4525 0.7369 0.1300
O ×2 at 0.0264 0.8021 0.4431
O ×2 at 0.9616 0.0526 0.2336
O ×2 at 0.5795 0.9322 0.7058
O ×2 at 0.5290 0.3130 0.5954
Volume 197.5 Å³ per formula unit, formation energy -4778 kJ/mol


Relaxed crystal structures

### Li2MnSiO4
Space group P3_121 (No. 152), 24 atoms in the conventional cell
Cell: a = 4.948 Å, c = 11.634 Å
Li ×6 at 0.4392 0.3240 0.7530
Mn ×3 at 0.5434 0.0000 0.3333
Si ×3 at 0.7980 0.0000 0.8333
O ×6 at 0.2980 0.1406 0.1358
O ×6 at 0.6564 0.0942 0.7237
Volume 82.2 Å³ per formula unit, formation energy -2032 kJ/mol

### Li2MnSi2O6
Space group Fdd2 (No. 43), 88 atoms in the conventional cell
Cell: a = 7.265 Å, b = 19.297 Å, c = 7.148 Å
Li ×16 at 0.4808 0.6675 0.2196
Mn ×8 at 0.5000 0.5000 0.2144
Si ×16 at 0.0707 0.6666 0.2892
O ×16 at 0.9849 0.7421 0.3167
O ×16 at 0.2282 0.6630 0.1309
O ×16 at 0.9009 0.6116 0.2418
Volume 125.2 Å³ per formula unit, formation energy -2987 kJ/mol

### Li3Mn2Si2O8
Space group P1 (No. 1), 30 atoms in the conventional cell
Cell: a = 6.593 Å, b = 7.076 Å, c = 7.149 Å, α = 97.91 °, β = 91.59 °, γ = 90.17 °
Li ×1 at 0.0169 0.8542 0.6544
Li ×1 at 0.9909 0.3229 0.1533
Li ×1 at 0.4858 0.3833 0.5949
Li ×1 at 0.5191 0.9185 0.0983
Li ×1 at 0.2325 0.1639 0.8115
Li ×1 at 0.2338 0.6695 0.3345
Mn ×1 at 0.0001 0.8769 0.0505
Mn ×1 at 0.4893 0.3477 0.1784
Mn ×1 at 0.9605 0.4268 0.6028
Mn ×1 at 0.5224 0.7998 0.6311
Si ×1 at 0.7637 0.6888 0.3414
Si ×1 at 0.7454 0.1573 0.8407
Si ×1 at 0.2399 0.0810 0.4046
Si ×1 at 0.2499 0.5959 0.9208
O ×1 at 0.9658 0.0480 0.8549
O ×1 at 0.9591 0.5509 0.3583
O ×1 at 0.7687 0.8524 0.5267
O ×1 at 0.7352 0.2949 0.0383
O ×1 at 0.7286 0.2753 0.6651
O ×1 at 0.7534 0.7728 0.1451
O ×1 at 0.5510 0.0029 0.8320
O ×1 at 0.5445 0.5867 0.3924
O ×1 at 0.4434 0.1152 0.2953
O ×1 at 0.4199 0.6079 0.7668
O ×1 at 0.2132 0.2633 0.5694
O ×1 at 0.2688 0.7660 0.0997
O ×1 at 0.2532 0.8915 0.5131
O ×1 at 0.2450 0.3926 0.0010
O ×1 at 0.0457 0.0709 0.2521
O ×1 at 0.0295 0.6566 0.8312
Volume 165.1 Å³ per formula unit, formation energy -3737 kJ/mol